## Crystal structures (calculated, machine-learned potential, ±5 kJ/mol per atom)

### Mg2HgPb
Space group Cm (No. 8), 8 atoms in the conventional cell
Cell: a = 10.955 Å, b = 3.442 Å, c = 4.994 Å, β = 101.99 °
Mg ×2 at 0.3624 0.5000 0.1891; neighbours 4 Pb at 3.02–3.06 Å, 3 Hg at 3.07 Å, 3 Mg at 3.38–3.44 Å
Mg ×2 at 0.1316 0.5000 0.5444; neighbours 4 Hg at 2.94–3.13 Å, 3 Pb at 3.00–3.20 Å, 3 Mg at 3.38–3.44 Å
Hg ×2 at 0.1250 0.0000 0.0643; neighbours 7 Mg at 2.94–3.13 Å, 2 Pb at 3.36 Å
Pb ×2 at 0.3821 0.0000 0.7022; neighbours 7 Mg at 3.00–3.20 Å, 2 Hg at 3.36 Å, 2 Pb at 3.44 Å
Volume 92.1 Å³ per formula unit, formation energy -52 kJ/mol

### Li4Sr3La5O12
Space group Pm (No. 6), 24 atoms in the conventional cell
Cell: a = 6.863 Å, b = 3.548 Å, c = 13.487 Å, β = 90.09 °
Sr ×1 at 0.9162 0.5000 0.7820; neighbours 8 O at 2.54–3.38 Å
Sr ×1 at 0.4151 0.5000 0.7200; neighbours 8 O at 2.49–3.37 Å
Sr ×1 at 0.5874 0.0000 0.2802; neighbours 8 O at 2.48–3.31 Å
Li ×1 at 0.6287 0.0000 0.8647; neighbours 4 O at 1.90–2.09 Å
Li ×1 at 0.1275 0.0000 0.6356; neighbours 4 O at 1.93–2.08 Å
Li ×1 at 0.8724 0.5000 0.3688; neighbours 4 O at 1.89–2.05 Å
Li ×1 at 0.3797 0.5000 0.1326; neighbours 4 O at 1.90–2.01 Å
La ×1 at 0.2417 0.0000 0.9563; neighbours 7 O at 2.47–2.60 Å
La ×1 at 0.7433 0.0000 0.5441; neighbours 7 O at 2.41–2.68 Å
La ×1 at 0.2554 0.5000 0.4583; neighbours 7 O at 2.40–2.57 Å
La ×1 at 0.0848 0.0000 0.2144; neighbours 8 O at 2.50–3.15 Å
La ×1 at 0.7592 0.5000 0.0439; neighbours 7 O at 2.51–2.69 Å
O ×1 at 0.8776 0.0000 0.9266; neighbours 1 Li at 1.90 Å, 3 La at 2.51–2.53 Å, 2 Sr at 2.65 Å
O ×1 at 0.4875 0.5000 0.9043; neighbours 2 Li at 2.09 Å, 2 Sr at 2.53–3.38 Å, 3 La at 2.55–2.65 Å
O ×1 at 0.1861 0.0000 0.7753; neighbours 1 Li at 1.93 Å, 1 La at 2.47 Å, 4 Sr at 2.49–2.57 Å
O ×1 at 0.6818 0.0000 0.7199; neighbours 1 Li at 1.99 Å, 1 La at 2.41 Å, 4 Sr at 2.54 Å
O ×1 at 0.9913 0.5000 0.5934; neighbours 2 Li at 2.08 Å, 3 La at 2.55–2.57 Å, 2 Sr at 2.60–3.37 Å
O ×1 at 0.3690 0.0000 0.5631; neighbours 1 Li at 1.93 Å, 3 La at 2.40–2.58 Å, 2 Sr at 2.78 Å
O ×1 at 0.6275 0.5000 0.4358; neighbours 1 Li at 1.91 Å, 3 La at 2.43–2.57 Å, 2 Sr at 2.76 Å
O ×1 at 0.0096 0.0000 0.3992; neighbours 2 Li at 2.05 Å, 4 La at 2.55–2.68 Å, 1 Sr at 3.31 Å
O ×1 at 0.3110 0.5000 0.2770; neighbours 1 Li at 2.01 Å, 3 La at 2.47–2.50 Å, 2 Sr at 2.60 Å
O ×1 at 0.8284 0.5000 0.2300; neighbours 1 Li at 1.89 Å, 3 La at 2.51–2.55 Å, 2 Sr at 2.52 Å
O ×1 at 0.4888 0.0000 0.1031; neighbours 2 Li at 1.97 Å, 1 Sr at 2.48 Å, 4 La at 2.60–3.15 Å
O ×1 at 0.1301 0.5000 0.0714; neighbours 1 Li at 1.90 Å, 5 La at 2.48–2.64 Å
Volume 328.4 Å³ per formula unit, formation energy -7121 kJ/mol

---

## Crystal structures (±0.7 kcal/mol per atom)

### SnO2
Space group Pbca (No. 61), 24 atoms in the conventional cell
Cell: a = 5.038 Å, b = 9.921 Å, c = 5.125 Å
Sn ×8 at 0.2713 0.8824 0.9693; neighbours 7 O at 2.02–2.25 Å
O ×8 at 0.3615 0.2088 0.1295; neighbours 3 Sn at 2.02–2.12 Å
O ×8 at 0.4946 0.0230 0.7401; neighbours 4 Sn at 2.12–2.25 Å
Volume 32.0 Å³ per formula unit, formation energy -128 kcal/mol

---

### Fe13Ti11O36
Space group P1 (No. 1), 60 atoms in the conventional cell
Cell: a = 5.082 Å, b = 5.442 Å, c = 25.207 Å, α = 93.44 °, β = 90.50 °, γ = 117.21 °
Ti ×1 at 0.4754 0.9351 0.9398; neighbours 6 O at 1.83–2.14 Å
Ti ×1 at 0.8089 0.5943 0.7737; neighbours 6 O at 1.81–2.16 Å
Ti ×1 at 0.8475 0.7441 0.6432; neighbours 6 O at 1.91–2.07 Å, 1 Ti at 2.82 Å
Ti ×1 at 0.1296 0.2653 0.8549; neighbours 6 O at 1.81–2.20 Å
Ti ×1 at 0.1266 0.2820 0.6068; neighbours 6 O at 1.91–2.06 Å, 1 Ti at 2.82 Å
Ti ×1 at 0.1980 0.4035 0.4753; neighbours 6 O at 1.87–2.06 Å
Ti ×1 at 0.5305 0.0548 0.3092; neighbours 6 O at 1.86–2.09 Å
Ti ×1 at 0.8679 0.7258 0.1430; neighbours 6 O at 1.85–2.15 Å
Ti ×1 at 0.1406 0.2755 0.3585; neighbours 6 O at 1.85–2.10 Å
Ti ×1 at 0.4800 0.9468 0.1905; neighbours 6 O at 1.86–2.09 Å
Ti ×1 at 0.8171 0.6047 0.0255; neighbours 6 O at 1.84–2.19 Å
Fe ×1 at 0.1953 0.3772 0.9755; neighbours 6 O at 1.93–2.13 Å
Fe ×1 at 0.5337 0.0434 0.8097; neighbours 6 O at 2.04–2.23 Å
Fe ×1 at 0.8503 0.7106 0.8948; neighbours 6 O at 2.02–2.27 Å
Fe ×1 at 0.1893 0.3863 0.7258; neighbours 6 O at 1.98–2.31 Å
Fe ×1 at 0.4674 0.9439 0.6913; neighbours 6 O at 1.97–2.21 Å
Fe ×1 at 0.4772 0.9532 0.4411; neighbours 6 O at 2.03–2.21 Å
Fe ×1 at 0.5083 0.0603 0.5587; neighbours 6 O at 1.99–2.29 Å
Fe ×1 at 0.7997 0.6232 0.5228; neighbours 6 O at 1.91–2.27 Å
Fe ×1 at 0.8111 0.6123 0.2745; neighbours 6 O at 2.03–2.21 Å
Fe ×1 at 0.8616 0.7200 0.3940; neighbours 6 O at 1.97–2.22 Å
Fe ×1 at 0.1490 0.2827 0.1063; neighbours 6 O at 1.99–2.21 Å
Fe ×1 at 0.1999 0.3887 0.2271; neighbours 6 O at 2.01–2.21 Å
Fe ×1 at 0.5331 0.0480 0.0579; neighbours 6 O at 2.03–2.22 Å
O ×1 at 0.8812 0.0989 0.9264; neighbours 2 Ti at 1.88–2.20 Å, 2 Fe at 1.98–2.15 Å
O ×1 at 0.3278 0.0089 0.8798; neighbours 2 Ti at 1.83–2.18 Å, 2 Fe at 2.04–2.27 Å
O ×1 at 0.4690 0.2202 0.9872; neighbours 2 Ti at 1.91–2.19 Å, 2 Fe at 1.97–2.15 Å
O ×1 at 0.8925 0.4297 0.8421; neighbours 2 Ti at 1.84–2.12 Å, 2 Fe at 2.05–2.16 Å
O ×1 at 0.0386 0.6728 0.9628; neighbours 2 Ti at 1.90–2.13 Å, 2 Fe at 2.02–2.13 Å
O ×1 at 0.1967 0.7535 0.7588; neighbours 1 Ti at 1.81 Å, 3 Fe at 2.08–2.19 Å
O ×1 at 0.3989 0.5468 0.9068; neighbours 2 Ti at 1.93–2.08 Å, 2 Fe at 2.07 Å
O ×1 at 0.6546 0.6660 0.7091; neighbours 2 Ti at 1.91–1.94 Å, 2 Fe at 2.19–2.21 Å
O ×1 at 0.8227 0.8827 0.8246; neighbours 2 Ti at 1.94–2.04 Å, 2 Fe at 2.07–2.08 Å
O ×1 at 0.1795 0.1028 0.6718; neighbours 2 Fe at 1.98–2.08 Å, 2 Ti at 1.99–2.03 Å
O ×1 at 0.3609 0.3472 0.7978; neighbours 2 Ti at 1.81–2.16 Å, 2 Fe at 2.07–2.23 Å
O ×1 at 0.5460 0.4569 0.5972; neighbours 2 Ti at 1.92 Å, 2 Fe at 2.24–2.27 Å
O ×1 at 0.7444 0.2311 0.7436; neighbours 1 Ti at 1.95 Å, 3 Fe at 1.97–2.08 Å
O ×1 at 0.9893 0.3487 0.5412; neighbours 2 Ti at 1.91–1.94 Å, 2 Fe at 2.18–2.29 Å
O ×1 at 0.1054 0.5693 0.6510; neighbours 2 Ti at 1.91–1.95 Å, 2 Fe at 2.21–2.31 Å
O ×1 at 0.5347 0.7696 0.5060; neighbours 3 Fe at 1.91–2.06 Å, 1 Ti at 2.04 Å
O ×1 at 0.7016 0.0132 0.6234; neighbours 2 Fe at 1.99–2.05 Å, 2 Ti at 2.00–2.04 Å
O ×1 at 0.9285 0.1244 0.4271; neighbours 2 Ti at 1.87–2.05 Å, 2 Fe at 2.09–2.18 Å
O ×1 at 0.0719 0.9038 0.5751; neighbours 2 Fe at 1.94–2.04 Å, 2 Ti at 2.06–2.07 Å
O ×1 at 0.3160 0.0033 0.3708; neighbours 2 Ti at 1.87–2.08 Å, 2 Fe at 2.03–2.22 Å
O ×1 at 0.4527 0.2535 0.4935; neighbours 1 Ti at 1.88 Å, 3 Fe at 2.06–2.09 Å
O ×1 at 0.8813 0.4166 0.3412; neighbours 2 Ti at 1.86–2.07 Å, 2 Fe at 2.10–2.15 Å
O ×1 at 0.0246 0.6636 0.4607; neighbours 3 Fe at 1.91–2.19 Å, 1 Ti at 2.03 Å
O ×1 at 0.2621 0.7875 0.2600; neighbours 2 Ti at 1.86–2.09 Å, 2 Fe at 2.09–2.16 Å
O ×1 at 0.4124 0.5457 0.4062; neighbours 2 Ti at 1.85–2.06 Å, 2 Fe at 2.07–2.21 Å
O ×1 at 0.6501 0.6734 0.2034; neighbours 2 Ti at 1.85–2.07 Å, 2 Fe at 2.07–2.21 Å
O ×1 at 0.7893 0.9053 0.3257; neighbours 2 Ti at 1.89–2.10 Å, 2 Fe at 2.03–2.16 Å
O ×1 at 0.2198 0.0912 0.1726; neighbours 2 Ti at 1.88–2.06 Å, 2 Fe at 2.10–2.13 Å
O ×1 at 0.3560 0.3249 0.2958; neighbours 2 Ti at 1.89–2.08 Å, 2 Fe at 2.01–2.21 Å
O ×1 at 0.6007 0.4580 0.0925; neighbours 2 Ti at 1.88–2.02 Å, 2 Fe at 2.09–2.22 Å
O ×1 at 0.7462 0.2183 0.2400; neighbours 2 Ti at 1.87–2.09 Å, 2 Fe at 2.09–2.14 Å
O ×1 at 0.9723 0.3279 0.0392; neighbours 3 Fe at 1.93–2.13 Å, 1 Ti at 2.04 Å
O ×1 at 0.1286 0.5815 0.1599; neighbours 2 Ti at 1.88–2.07 Å, 2 Fe at 2.09–2.16 Å
O ×1 at 0.5532 0.7439 0.0057; neighbours 2 Ti at 1.89–2.14 Å, 2 Fe at 2.08 Å
O ×1 at 0.6984 0.9963 0.1296; neighbours 2 Ti at 1.86–2.06 Å, 2 Fe at 2.07–2.21 Å
O ×1 at 0.0937 0.8807 0.0714; neighbours 2 Ti at 1.84–2.15 Å, 2 Fe at 2.03–2.20 Å
Volume 618.3 Å³ per formula unit, formation energy -3433 kcal/mol